## Lowest-energy products of mixtures of solids, 0 K (calculated)

NdN + Tm → Nd + TmN   -74 ± 20 kJ/mol
FeSe + Eu → Fe + EuSe   -400 ± 11 kJ/mol


MnO2 + 2 Sr = Mn + 2 SrO
Formation energies (eV): MnO2 -5.50; Sr 0.00; Mn 0.00; SrO -6.15.
ΔE = 1×(0.00) + 2×(-6.15) − 1×(-5.50) − 2×(0.00) = -6.80 ± 0.1 eV

ZrBr4 + CrBr3: no products of lower energy found

2 EuBr3 + 2 Hg = 2 EuBr2 + Hg2Br2
Formation energies (eV): EuBr3 -7.607; Hg 0.000; EuBr2 -7.249; Hg2Br2 -1.975.
ΔE = 2×(-7.249) + 1×(-1.975) − 2×(-7.607) − 2×(0.000) ≈ -1.26 ± 0.2 eV

Na2Se + Sc: no products of lower energy found


CsCl + Be: no products of lower energy found

CCl3 + TcCl4: no products of lower energy found

CoF3 + Tl = TlCoF3
Formation energies (kJ/mol): CoF3 -787; Tl 0; TlCoF3 -1017.
ΔE = 1×(-1017) − 1×(-787) − 1×(0) = -230 ± 10 kJ/mol

GeO2 + Pr2O3: no products of lower energy found

3 ZrCl4 + 4 Gd = 3 Zr + 4 GdCl3
Formation energies (kJ/mol): ZrCl4 -988.4247; Gd 0.0000; Zr 0.0000; GdCl3 -1015.6934.
ΔE = 3×(0.0000) + 4×(-1015.6934) − 3×(-988.4247) − 4×(0.0000) ≈ -1097 ± 40 kJ/mol

MoSe2 + Fe: no products of lower energy found

YBr3 + Hg: no products of lower energy found

PCl3 + 3 Na = P + 3 NaCl
Formation energies (kJ/mol): PCl3 -319.3; Na 0.0; P 0.0; NaCl -412.8.
ΔE = 1×(0.0) + 3×(-412.8) − 1×(-319.3) − 3×(0.0) ≈ -919 ± 13 kJ/mol